## Crystal structures (computed, from a machine-learned potential, ±5 kJ/mol per atom)

Ni2H
Space group P-3m1 (No. 164), 3 atoms in the conventional cell
Cell: a = 2.535 Å, c = 4.187 Å
Ni ×2 at 0.3333 0.6667 0.2586
H ×1 at 0.0000 0.0000 0.0000
Volume 23.3 Å³ per formula unit, formation energy 1 kJ/mol

---

Ni2H
Space group R-3m (No. 166), 9 atoms in the conventional cell
Cell: a = 2.543 Å, c = 12.471 Å
Ni ×6 at 0.0000 0.0000 0.2526
H ×3 at 0.3333 0.6667 0.1667
Volume 23.3 Å³ per formula unit, formation energy 1 kJ/mol

---

NiH2O2
Space group R-3m (No. 166), 15 atoms in the conventional cell
Cell: a = 3.110 Å, c = 14.110 Å
Ni ×3 at 0.0000 0.0000 0.0000
H ×6 at 0.3333 0.6667 0.8605
O ×6 at 0.3333 0.6667 0.9285
Volume 39.4 Å³ per formula unit, formation energy -569 kJ/mol

---

NiH2O2
Space group P-3m1 (No. 164), 5 atoms in the conventional cell
Cell: a = 3.124 Å, c = 4.507 Å
Ni ×1 at 0.0000 0.0000 0.5000
H ×2 at 0.3333 0.6667 0.0641
O ×2 at 0.3333 0.6667 0.2774
Volume 38.1 Å³ per formula unit, formation energy -574 kJ/mol

---

NiH2O2
Space group P3m1 (No. 156), 5 atoms in the conventional cell
Cell: a = 3.321 Å, c = 4.257 Å
Ni ×1 at 0.0000 0.0000 0.9858
H ×1 at 0.6667 0.3333 0.0176
H ×1 at 0.3333 0.6667 0.4343
O ×1 at 0.6667 0.3333 0.7888
O ×1 at 0.3333 0.6667 0.2073
Volume 40.7 Å³ per formula unit, formation energy -445 kJ/mol

---

NiH15PO11
Space group Pmn2_1 (No. 31), 56 atoms in the conventional cell
Cell: a = 6.999 Å, b = 6.153 Å, c = 11.080 Å
Ni ×2 at 0.5000 0.3841 0.4032
P ×2 at 0.0000 0.0079 0.2692
H ×2 at 0.5000 0.8260 0.4398
H ×2 at 0.5000 0.7170 0.5694
H ×4 at 0.6126 0.0162 0.2870
H ×4 at 0.8110 0.3889 0.2625
H ×4 at 0.7452 0.6294 0.2811
H ×4 at 0.6956 0.2261 0.5984
H ×4 at 0.8130 0.2020 0.4801
H ×2 at 0.0000 0.8859 0.4552
H ×4 at 0.8898 0.5678 0.5336
O ×2 at 0.5000 0.6881 0.4824
O ×2 at 0.5000 0.0634 0.3335
O ×4 at 0.7002 0.4794 0.2833
O ×4 at 0.7188 0.2947 0.5192
O ×2 at 0.0000 0.0318 0.4143
O ×2 at 0.0000 0.2405 0.2241
O ×4 at 0.1814 0.8876 0.2350
O ×2 at 0.0000 0.6575 0.5168
Volume 238.6 Å³ per formula unit, formation energy -3573 kJ/mol

### NiH2P2O7
Space group P2_1/c (No. 14), 96 atoms in the conventional cell
Cell: a = 9.039 Å, b = 12.469 Å, c = 9.561 Å, β = 107.16 °
Ni ×4 at 0.7497 0.2414 0.7518; neighbours 6 O at 2.02–2.09 Å
Ni ×4 at 0.7449 0.4122 0.9918; neighbours 6 O at 1.97–2.12 Å
P ×4 at 0.5195 0.3002 0.4384; neighbours 4 O at 1.49–1.58 Å
P ×4 at 0.5522 0.0300 0.7284; neighbours 4 O at 1.48–1.60 Å
P ×4 at 0.9932 0.2212 0.0697; neighbours 4 O at 1.50–1.57 Å
P ×4 at 0.9792 0.4438 0.7893; neighbours 4 O at 1.49–1.60 Å
H ×4 at 0.5571 0.8751 0.8244; neighbours 1 O at 0.99 Å
H ×4 at 0.9787 0.5892 0.6572; neighbours 1 O at 0.99 Å
H ×4 at 0.2928 0.2757 0.2777; neighbours 1 O at 0.98 Å
H ×4 at 0.1510 0.3450 0.0331; neighbours 1 O at 0.99 Å
O ×4 at 0.8471 0.3853 0.8222; neighbours 1 P at 1.51 Å, 2 Ni at 2.02–2.12 Å
O ×4 at 0.6680 0.0943 0.6767; neighbours 1 P at 1.51 Å, 2 Ni at 2.03–2.08 Å
O ×4 at 0.5627 0.3100 0.6011; neighbours 1 P at 1.49 Å, 1 Ni at 2.06 Å
O ×4 at 0.9283 0.1734 0.9203; neighbours 1 P at 1.50 Å, 1 Ni at 2.09 Å
O ×4 at 0.6183 0.2785 0.8854; neighbours 1 P at 1.51 Å, 2 Ni at 2.04–2.11 Å
O ×4 at 0.0487 0.3689 0.6883; neighbours 2 P at 1.57–1.60 Å
O ×4 at 0.6263 0.9208 0.7863; neighbours 1 H at 0.99 Å, 1 P at 1.55 Å
O ×4 at 0.9106 0.5422 0.6952; neighbours 1 H at 0.99 Å, 1 P at 1.54 Å
O ×4 at 0.8817 0.2069 0.6162; neighbours 1 P at 1.51 Å, 2 Ni at 2.05–2.07 Å
O ×4 at 0.8882 0.5352 0.0775; neighbours 1 P at 1.49 Å, 1 Ni at 2.02 Å
O ×4 at 0.5408 0.4142 0.3755; neighbours 2 P at 1.58–1.60 Å
O ×4 at 0.6050 0.5233 0.8771; neighbours 1 P at 1.48 Å, 1 Ni at 1.97 Å
O ×4 at 0.3440 0.2744 0.3829; neighbours 1 H at 0.98 Å, 1 P at 1.55 Å
O ×4 at 0.1521 0.2791 0.0908; neighbours 1 H at 0.99 Å, 1 P at 1.57 Å
Volume 128.7 Å³ per formula unit, formation energy -2301 kJ/mol

### SrNi2H4P2O10
Space group C2/m (No. 12), 38 atoms in the conventional cell
Cell: a = 8.844 Å, b = 5.984 Å, c = 7.375 Å, β = 113.99 °
Sr ×2 at 0.0000 0.0000 0.0000; neighbours 8 O at 2.61–2.80 Å
Ni ×4 at 0.2500 0.2500 0.5000; neighbours 6 O at 2.03–2.06 Å
P ×4 at 0.9131 0.5000 0.2229; neighbours 4 O at 1.52–1.57 Å
H ×4 at 0.2465 0.5000 0.2124; neighbours 1 O at 1.02 Å
H ×4 at 0.4264 0.5000 0.3646; neighbours 1 O at 0.97 Å
O ×4 at 0.7971 0.5000 0.0046; neighbours 1 P at 1.52 Å, 1 Sr at 2.61 Å
O ×4 at 0.7986 0.5000 0.3385; neighbours 1 P at 1.57 Å, 2 Ni at 2.06 Å, 1 Sr at 2.80 Å
O ×4 at 0.3162 0.5000 0.3620; neighbours 2 H at 0.97–1.02 Å, 2 Ni at 2.03 Å
O ×8 at 0.0213 0.7124 0.2746; neighbours 1 P at 1.54 Å, 1 Ni at 2.04 Å, 1 Sr at 2.61 Å
Volume 178.3 Å³ per formula unit, formation energy -3759 kJ/mol

### NiV2H6P2O13
Space group Pnma (No. 62), 96 atoms in the conventional cell
Cell: a = 10.325 Å, b = 9.327 Å, c = 9.641 Å
V ×4 at 0.1570 0.2500 0.2249; neighbours 6 O at 1.64–2.24 Å
V ×4 at 0.9653 0.2500 0.9074; neighbours 6 O at 1.62–2.33 Å
Ni ×4 at 0.2463 0.2500 0.8750; neighbours 6 O at 1.97–2.07 Å
P ×8 at 0.0930 0.5503 0.8191; neighbours 4 O at 1.52–1.56 Å
H ×8 at 0.3947 0.4788 0.8882; neighbours 1 O at 0.98 Å
H ×8 at 0.3408 0.4390 0.0376; neighbours 1 O at 0.97 Å
H ×4 at 0.2075 0.2500 0.5285; neighbours 1 O at 0.96 Å
H ×4 at 0.0577 0.2500 0.4986; neighbours 1 O at 0.97 Å
O ×8 at 0.9027 0.3957 0.0327; neighbours 1 P at 1.52 Å, 1 V at 1.93 Å
O ×8 at 0.0943 0.3835 0.8196; neighbours 1 P at 1.56 Å, 1 V at 2.01 Å, 1 Ni at 2.07 Å
O ×8 at 0.9703 0.5964 0.7422; neighbours 1 P at 1.53 Å, 1 V at 1.97 Å
O ×4 at 0.1437 0.2500 0.0556; neighbours 2 V at 1.64–2.33 Å, 1 Ni at 2.04 Å
O ×4 at 0.3444 0.2500 0.6999; neighbours 1 V at 1.62 Å, 1 Ni at 1.97 Å
O ×8 at 0.2126 0.5970 0.7381; neighbours 1 P at 1.52 Å, 1 V at 1.97 Å
O ×8 at 0.3706 0.3999 0.9499; neighbours 2 H at 0.97 Å, 1 Ni at 2.03 Å
O ×4 at 0.1427 0.2500 0.4564; neighbours 2 H at 0.96 Å, 1 V at 2.24 Å
Volume 232.1 Å³ per formula unit, formation energy -4474 kJ/mol

### NiV2H8P2O14
Space group I4/m (No. 87), 54 atoms in the conventional cell
Cell: a = 6.225 Å, c = 13.229 Å
V ×4 at 0.0000 0.0000 0.2775; neighbours 5 O at 1.60–1.97 Å
Ni ×2 at 0.0000 0.0000 0.0000; neighbours 6 O at 2.03–2.07 Å
P ×4 at 0.0000 0.5000 0.2500; neighbours 4 O at 1.53 Å
H ×16 at 0.3499 0.1813 0.0597; neighbours 1 O at 0.98 Å
O ×16 at 0.6969 0.0264 0.3186; neighbours 1 P at 1.53 Å, 1 V at 1.97 Å
O ×4 at 0.5000 0.5000 0.3436; neighbours 1 V at 1.60 Å, 1 Ni at 2.07 Å
O ×8 at 0.2594 0.1983 0.0000; neighbours 2 H at 0.98 Å, 1 Ni at 2.03 Å
Volume 256.3 Å³ per formula unit, formation energy -4816 kJ/mol
Same arrangement of atoms: CoV2H8P2O14, MgV2H8P2O14